Relaxed crystal structure (calculated, machine-learned potential, ±3 kJ/mol per atom)

K3Ag2P5O20
Space group P-1 (No. 2), 60 atoms in the conventional cell
Cell: a = 7.142 Å, b = 10.425 Å, c = 13.463 Å, α = 103.42 °, β = 97.17 °, γ = 106.50 °
K ×2 at 0.6423 0.9868 0.1199; neighbours 10 O at 2.67–3.54 Å
K ×2 at 0.2374 0.3250 0.7512; neighbours 12 O at 2.62–3.53 Å
K ×2 at 0.4394 0.8359 0.5543; neighbours 7 O at 2.60–3.47 Å
Ag ×2 at 0.6840 0.5309 0.9329; neighbours 4 O at 2.15–2.64 Å
Ag ×2 at 0.2722 0.1880 0.1264; neighbours 6 O at 2.00–2.75 Å
P ×2 at 0.7288 0.3446 0.0869; neighbours 4 O at 1.49–1.60 Å
P ×2 at 0.0847 0.8141 0.0596; neighbours 4 O at 1.47–1.62 Å
P ×2 at 0.7007 0.2141 0.7456; neighbours 4 O at 1.48–1.63 Å
P ×2 at 0.6832 0.4580 0.6885; neighbours 4 O at 1.47–1.62 Å
P ×2 at 0.0487 0.6971 0.7335; neighbours 4 O at 1.46–1.62 Å
O ×2 at 0.3112 0.5256 0.9233; neighbours 1 P at 1.49 Å, 2 Ag at 2.15–2.63 Å, 1 K at 2.62 Å
O ×2 at 0.1173 0.6790 0.9864; neighbours 2 P at 1.60–1.62 Å
O ×2 at 0.8523 0.3896 0.2025; neighbours 2 P at 1.58–1.62 Å, 1 K at 3.16 Å
O ×2 at 0.4412 0.7861 0.9338; neighbours 1 P at 1.49 Å, 1 Ag at 2.26 Å, 2 K at 2.77–2.82 Å
O ×2 at 0.8673 0.7966 0.0313; neighbours 1 P at 1.50 Å, 2 Ag at 2.29–2.64 Å, 2 K at 3.02–3.53 Å
O ×2 at 0.7637 0.0581 0.9440; neighbours 1 P at 1.47 Å, 1 Ag at 2.45 Å, 2 K at 2.79–2.81 Å
O ×2 at 0.8881 0.2125 0.8279; neighbours 2 P at 1.60–1.63 Å, 1 K at 2.87 Å
O ×2 at 0.5289 0.2146 0.7974; neighbours 1 P at 1.49 Å, 2 K at 2.67–2.72 Å
O ×2 at 0.3211 0.8887 0.3548; neighbours 1 P at 1.48 Å, 2 K at 2.78–2.94 Å
O ×2 at 0.1939 0.6304 0.2636; neighbours 2 P at 1.62 Å, 1 K at 3.23 Å
O ×2 at 0.6021 0.5316 0.7738; neighbours 1 P at 1.50 Å, 2 Ag at 2.15–2.75 Å, 1 K at 2.80 Å
O ×2 at 0.5397 0.3680 0.5927; neighbours 1 P at 1.47 Å, 2 K at 2.60–3.23 Å
O ×2 at 0.9941 0.7989 0.8130; neighbours 1 P at 1.49 Å, 1 Ag at 2.19 Å, 1 K at 2.78 Å
O ×2 at 0.8224 0.2482 0.3337; neighbours 1 P at 1.46 Å, 2 K at 2.63–3.29 Å
O ×2 at 0.8599 0.5704 0.6629; neighbours 2 P at 1.59 Å
O ×2 at 0.3987 0.1578 0.2563; neighbours 1 Ag at 2.00 Å, 2 K at 2.64–3.26 Å
O ×2 at 0.8374 0.9964 0.4188; neighbours 1 O at 1.21 Å, 2 K at 2.99–3.44 Å
O ×2 at 0.9345 0.9855 0.3521; neighbours 1 O at 1.21 Å, 2 K at 3.02–3.54 Å
O ×2 at 0.8441 0.5535 0.4438; neighbours 1 O at 1.21 Å, 1 K at 3.23 Å
O ×2 at 0.9330 0.6741 0.4528; neighbours 1 O at 1.21 Å, 2 K at 2.86–3.47 Å
Volume 457.6 Å³ per formula unit, formation energy -5203 kJ/mol

---

Relaxed crystal structures (±1.2 kcal/mol per atom)

### Li2CoFe3O8
Space group P4_32_12 (No. 96), 56 atoms in the conventional cell
Cell: a = 8.175 Å, c = 8.130 Å
Li ×8 at 0.2485 0.4991 0.6252; neighbours 4 O at 1.93–1.96 Å
Fe ×4 at 0.3797 0.6203 0.2500; neighbours 6 O at 1.86 Å
Fe ×8 at 0.3741 0.8692 0.5062; neighbours 6 O at 1.96–2.06 Å
Co ×4 at 0.3805 0.3805 0.0000; neighbours 6 O at 1.90 Å
O ×8 at 0.3759 0.6127 0.0207; neighbours 2 Fe at 1.87–2.02 Å, 1 Co at 1.91 Å, 1 Li at 1.93 Å
O ×8 at 0.3741 0.3926 0.2333; neighbours 2 Fe at 1.87–2.04 Å, 1 Co at 1.90 Å, 1 Li at 1.94 Å
O ×8 at 0.3483 0.1146 0.5044; neighbours 3 Fe at 1.86–2.06 Å, 1 Li at 1.96 Å
O ×8 at 0.3529 0.8858 0.7457; neighbours 1 Co at 1.91 Å, 1 Li at 1.94 Å, 2 Fe at 1.96 Å
Volume 135.8 Å³ per formula unit, formation energy −525 kcal/mol
Same arrangement of atoms: Li2Ni3SnO8, Li2Cr3SnO8, Li2Cr3WO8, Li2MnCr3O8

### MgAu3
Space group I4/mmm (No. 139), 8 atoms in the conventional cell
Cell: a = 4.021 Å, c = 8.243 Å
Mg ×2 at 0.0000 0.0000 0.0000; neighbours 12 Au at 2.84–2.88 Å
Au ×2 at 0.5000 0.5000 0.0000; neighbours 4 Mg at 2.84 Å, 8 Au at 2.88 Å
Au ×4 at 0.0000 0.5000 0.2500; neighbours 8 Au at 2.84–2.88 Å, 4 Mg at 2.88 Å
Volume 66.6 Å³ per formula unit, formation energy −34 kcal/mol
Same arrangement of atoms: Na3Sm, NaSc3, YbSm3, La3Sm

### Li2VHP2O8
Space group P-1 (No. 2), 28 atoms in the conventional cell
Cell: a = 4.745 Å, b = 7.900 Å, c = 8.509 Å, α = 98.80 °, β = 102.18 °, γ = 103.87 °
Li ×2 at 0.2126 0.1410 0.7705; neighbours 4 O at 1.86–2.19 Å
Li ×2 at 0.6622 0.3694 0.6228; neighbours 4 O at 1.89–2.09 Å
V ×2 at 0.3960 0.1844 0.2170; neighbours 6 O at 1.95–2.19 Å
P ×2 at 0.8262 0.2322 0.9450; neighbours 4 O at 1.49–1.61 Å
P ×2 at 0.0824 0.2464 0.4300; neighbours 4 O at 1.50–1.57 Å
H ×2 at 0.8528 0.4463 0.1413; neighbours 1 O at 1.00 Å
O ×2 at 0.5666 0.0647 0.8639; neighbours 1 P at 1.53 Å, 1 Li at 1.97 Å, 1 V at 2.04 Å
O ×2 at 0.0985 0.0704 0.3231; neighbours 1 P at 1.57 Å, 1 Li at 1.88 Å, 1 V at 1.95 Å
O ×2 at 0.1170 0.1866 0.0113; neighbours 1 P at 1.52 Å, 1 V at 1.96 Å, 1 Li at 2.19 Å
O ×2 at 0.7537 0.2503 0.4101; neighbours 1 P at 1.54 Å, 1 V at 2.00 Å, 1 Li at 2.09 Å
O ×2 at 0.8749 0.3611 0.8352; neighbours 1 P at 1.49 Å, 1 Li at 1.89 Å
O ×2 at 0.2410 0.2719 0.6077; neighbours 1 P at 1.50 Å, 2 Li at 1.86–1.93 Å
O ×2 at 0.7196 0.3217 0.0970; neighbours 1 H at 1.00 Å, 1 P at 1.61 Å, 1 V at 2.19 Å
O ×2 at 0.2598 0.3808 0.3469; neighbours 1 P at 1.55 Å, 1 Li at 1.89 Å, 1 V at 2.07 Å
Volume 147.8 Å³ per formula unit, formation energy −788 kcal/mol

### Rb3GdF6
Space group Fm-3m (No. 225), 40 atoms in the conventional cell
Cell: a = 9.598 Å
Rb ×8 at 0.2500 0.2500 0.7500; neighbours 12 F at 3.40 Å
Rb ×4 at 0.0000 0.0000 0.0000; neighbours 6 F at 2.61 Å
Gd ×4 at 0.0000 0.0000 0.5000; neighbours 6 F at 2.19 Å
F ×24 at 0.7283 0.0000 0.0000; neighbours 1 Gd at 2.19 Å, 5 Rb at 2.61–3.40 Å
Volume 221.1 Å³ per formula unit, formation energy −793 kcal/mol
Same arrangement of atoms: Cs3GdCl6, Na3RhF6, Cs3TbCl6, Rb3AsI6

### NdOs2
Space group P6_3/mmc (No. 194), 12 atoms in the conventional cell
Cell: a = 5.330 Å, c = 8.962 Å
Nd ×4 at 0.3333 0.6667 0.4346; neighbours 12 Os at 3.13–3.20 Å, 4 Nd at 3.29–3.31 Å
Os ×6 at 0.1700 0.3400 0.7500; neighbours 6 Os at 2.61–2.74 Å, 6 Nd at 3.14–3.20 Å
Os ×2 at 0.0000 0.0000 0.0000; neighbours 6 Os at 2.74 Å, 6 Nd at 3.13 Å
Volume 55.1 Å³ per formula unit, formation energy −10 kcal/mol
Same arrangement of atoms: YCu2, NpRe2, HfFe2, CaPt2

### ReGaGe2
Space group Imm2 (No. 44), 8 atoms in the conventional cell
Cell: a = 3.301 Å, b = 7.704 Å, c = 5.152 Å
Ga ×2 at 0.0000 0.5000 0.9839; neighbours 6 Ge at 2.53–2.70 Å, 2 Re at 2.55–2.60 Å
Re ×2 at 0.0000 0.5000 0.4891; neighbours 2 Ga at 2.55–2.60 Å, 6 Ge at 2.57–2.67 Å, 2 Re at 3.30 Å
Ge ×4 at 0.5000 0.7058 0.2636; neighbours 3 Ga at 2.53–2.70 Å, 3 Re at 2.57–2.67 Å
Volume 65.5 Å³ per formula unit, formation energy 18 kcal/mol

### Li3Eu2B3O9
Space group P2_1 (No. 4), 34 atoms in the conventional cell
Cell: a = 6.104 Å, b = 11.400 Å, c = 6.847 Å, β = 103.69 °
Li ×2 at 0.9677 0.2768 0.3345; neighbours 4 O at 1.91–1.97 Å
Li ×2 at 0.2807 0.3908 0.0947; neighbours 4 O at 1.90–2.28 Å
Li ×2 at 0.2532 0.4028 0.5650; neighbours 3 O at 1.77–1.93 Å
Eu ×2 at 0.4223 0.0914 0.0757; neighbours 6 O at 2.17–2.71 Å
Eu ×2 at 0.2508 0.9871 0.5117; neighbours 6 O at 2.12–2.80 Å
B ×2 at 0.9580 0.1257 0.1386; neighbours 3 O at 1.33–1.42 Å
B ×2 at 0.0614 0.2436 0.7495; neighbours 3 O at 1.34–1.45 Å
B ×2 at 0.0496 0.5306 0.2094; neighbours 3 O at 1.33–1.39 Å
O ×2 at 0.1496 0.1435 0.2871; neighbours 1 B at 1.37 Å, 1 Li at 1.95 Å, 2 Eu at 2.34–2.52 Å
O ×2 at 0.9767 0.0377 0.9973; neighbours 2 B at 1.39–1.42 Å, 1 Li at 2.28 Å, 1 Eu at 2.71 Å
O ×2 at 0.7642 0.1800 0.1384; neighbours 1 B at 1.33 Å, 1 Li at 1.94 Å, 1 Eu at 2.27 Å
O ×2 at 0.9935 0.1263 0.6808; neighbours 2 B at 1.39–1.45 Å, 1 Eu at 2.68 Å
O ×2 at 0.2083 0.2565 0.9274; neighbours 1 B at 1.34 Å, 1 Li at 1.90 Å, 1 Eu at 2.38 Å
O ×2 at 0.9853 0.3289 0.6117; neighbours 1 B at 1.36 Å, 2 Li at 1.93–1.97 Å, 1 Eu at 2.34 Å
O ×2 at 0.4863 0.9716 0.3301; neighbours 1 Li at 1.77 Å, 2 Eu at 2.12–2.18 Å
O ×2 at 0.4512 0.9865 0.8177; neighbours 1 Li at 1.94 Å, 2 Eu at 2.16 Å
O ×2 at 0.0918 0.4266 0.2981; neighbours 1 B at 1.33 Å, 3 Li at 1.88–2.05 Å, 1 Eu at 2.80 Å
Volume 231.5 Å³ per formula unit, formation energy −1066 kcal/mol

### TlHgAsS3
Space group C2 (No. 5), 48 atoms in the conventional cell
Cell: a = 15.037 Å, b = 9.436 Å, c = 10.957 Å, β = 127.90 °
Tl ×4 at 0.1589 0.5219 0.1757; neighbours 5 S at 3.05–3.44 Å
Tl ×2 at 0.5000 0.1865 0.5000; neighbours 6 S at 2.96–3.44 Å
Tl ×2 at 0.0000 0.1768 0.5000; neighbours 6 S at 2.82–3.22 Å
Hg ×4 at 0.9935 0.0255 0.7920; neighbours 4 S at 2.53–2.68 Å
Hg ×4 at 0.7714 0.4644 0.2468; neighbours 4 S at 2.49–2.77 Å
As ×4 at 0.2564 0.2476 0.5046; neighbours 3 S at 2.25–2.30 Å
As ×4 at 0.2859 0.2520 0.0625; neighbours 3 S at 2.23–2.29 Å
S ×4 at 0.3672 0.4129 0.5072; neighbours 1 As at 2.27 Å, 1 Hg at 2.68 Å, 3 Tl at 2.96–3.22 Å
S ×4 at 0.1576 0.1602 0.8245; neighbours 1 As at 2.26 Å, 1 Hg at 2.60 Å, 2 Tl at 2.82–3.05 Å
S ×4 at 0.8911 0.5581 0.1742; neighbours 1 As at 2.23 Å, 1 Hg at 2.53 Å, 2 Tl at 3.12–3.44 Å
S ×4 at 0.1280 0.3955 0.4784; neighbours 1 As at 2.25 Å, 1 Hg at 2.49 Å, 2 Tl at 2.93–3.44 Å
S ×4 at 0.1548 0.1910 0.2473; neighbours 1 As at 2.30 Å, 2 Hg at 2.53–2.77 Å, 1 Tl at 3.23 Å
S ×4 at 0.3942 0.3392 0.9979; neighbours 1 As at 2.29 Å, 2 Hg at 2.54–2.57 Å, 1 Tl at 3.37 Å
Volume 153.3 Å³ per formula unit, formation energy −30 kcal/mol